# Crystal structures (computed, from a machine-learned potential, ±0.05 eV per atom)

### LiNb2Te4Cl10O
Space group P1 (No. 1), 18 atoms in the conventional cell
Cell: a = 6.688 Å, b = 8.418 Å, c = 8.851 Å, α = 81.93 °, β = 86.33 °, γ = 74.68 °
Li ×1 at 0.9950 0.6220 0.4954
Nb ×1 at 0.5005 0.6612 0.6409
Nb ×1 at 0.5022 0.3596 0.3607
Te ×1 at 0.1906 0.9095 0.1542
Te ×1 at 0.0866 0.2085 0.9881
Te ×1 at 0.9173 0.8120 0.0017
Te ×1 at 0.8202 0.1094 0.8309
Cl ×1 at 0.4750 0.1675 0.1743
Cl ×1 at 0.3750 0.4906 0.8306
Cl ×1 at 0.8317 0.1964 0.4165
Cl ×1 at 0.1419 0.5251 0.2704
Cl ×1 at 0.6203 0.5226 0.1519
Cl ×1 at 0.3244 0.2097 0.5372
Cl ×1 at 0.8572 0.5001 0.7165
Cl ×1 at 0.6630 0.8064 0.4377
Cl ×1 at 0.1596 0.8178 0.5658
Cl ×1 at 0.5124 0.8612 0.8067
O ×1 at 0.4995 0.5061 0.4918
Volume 475.6 Å³ per formula unit, formation energy -22.11 eV per formula unit

### V6H35C12SbCl8O19
Space group P-1 (No. 2), 162 atoms in the conventional cell
Cell: a = 9.830 Å, b = 12.846 Å, c = 15.026 Å, α = 90.00 °, β = 103.88 °, γ = 92.80 °
V: neighbours 6 O at 1.58–2.31 Å
Sb: neighbours 6 Cl at 2.37–2.38 Å
H: neighbours 1 C at 1.08 Å
C: neighbours 2 to 3 H at 1.08 Å, 0 to 1 O at 1.43 Å, 0 to 2 Cl at 1.76 Å
Cl: neighbours 0 to 1 Sb at 2.37–2.38 Å, 0 to 1 C at 1.76 Å
O: neighbours 1 to 6 V at 1.58–2.31 Å, 0 to 1 C at 1.43 Å
Volume 919.8 Å³ per formula unit, formation energy -71.70 eV per formula unit